Lowest-energy products of mixtures of solids, 0 K (computed, machine-learned potential)

Li2Te + Rb: no products of lower energy found
Gd2S3 + Sn: no products of lower energy found
PbCl4 + 2 Mn → Pb + 2 MnCl2   -6.66 ± 0.14 eV